Lowest-energy products of mixtures of solids, 0 K (computed)

HoBr3 + TmBr3: no products of lower energy found
Au2O3 + P2O5 → 2 AuPO4   -36 ± 5 kcal/mol
2 US3 + 2 Pb → PbS + PbU2S5   -37 ± 20 kcal/mol
Pm2S3 + WS2: no products of lower energy found
TlCl3 + CrCl3: no products of lower energy found
OsSe2 + ThSe2: no products of lower energy found
Er2S3 + ZnS: no products of lower energy found
RuO2 + CuO: no products of lower energy found

HoBr3 + PmBr3: no products of lower energy found
2 Sm2S3 + 3 Hf → Hf2S + HfS + 4 SmS   -2.52 ± 0.4 eV
PdO + SiO2: no products of lower energy found

HoBr3 + AuBr3: no products of lower energy found
LiI + Ni: no products of lower energy found
ErF3 + PuF4: no products of lower energy found
3 MgTe + 2 Y → 3 Mg + Y2Te3   -189 ± 30 kJ/mol
XeF4 + 4 K → Xe + 4 KF   -2010 ± 17 kJ/mol
ThBr4 + TcBr4: no products of lower energy found
3 TiBr4 + 4 Gd → 3 Ti + 4 GdBr3   -1425 ± 40 kJ/mol
Ho2O3 + 3 Ca → 2 Ho + 3 CaO   -18 ± 15 kJ/mol
3 PdSe2 + 4 Tb → 3 Pd + 2 Tb2Se3   -1806 ± 50 kJ/mol
Ag2S + Be → 2 Ag + BeS   -228 ± 13 kJ/mol